Mg14HfAO16 in P4/mmm (No. 123): A = Ti, V, Cr, Fe, Co, Ni, Cu and Zn (calculated, machine-learned potential, ±3 kJ/mol per atom)

compound,a (Å),c (Å),formation energy from the elements (kJ/mol)
Mg14HfTiO16,8.522,4.233,-8958
Mg14HfVO16,8.497,4.232,-8954
Mg14HfCrO16,8.526,4.237,-8872
Mg14HfFeO16,8.500,4.225,-8893
Mg14HfCoO16,8.485,4.226,-8957
Mg14HfNiO16,8.521,4.202,-8956
Mg14HfCuO16,8.509,4.217,-8985
Mg14HfZnO16,8.492,4.231,-8894

Mg14TiA in P-6m2 (No. 187): A = Mn, Fe, Co, Cu and Zn (±1.2 kcal/mol per atom)

| compound | a (Å) | c (Å) | energy of formation (kcal/mol) |
| --- | --- | --- | --- |
| Mg14TiMn | 6.312 | 10.047 | 26 |
| Mg14TiFe | 6.277 | 9.941 | 43 |
| Mg14TiCo | 6.258 | 9.896 | 38 |
| Mg14TiCu | 6.277 | 9.937 | 21 |
| Mg14TiZn | 6.303 | 10.016 | 15 |